## Relaxed crystal structure (calculated, machine-learned potential, ±0.7 kcal/mol per atom)

### Li5Mn2C2P2O14
Space group P-1 (No. 2), 50 atoms in the conventional cell
Cell: a = 6.251 Å, b = 8.384 Å, c = 10.117 Å, α = 94.47 °, β = 94.55 °, γ = 95.11 °
Li ×2 at 0.2513 0.1010 0.8576; neighbours 4 O at 1.89–2.27 Å
Li ×2 at 0.0418 0.2455 0.6066; neighbours 4 O at 1.96–2.07 Å
Li ×2 at 0.4985 0.2330 0.5536; neighbours 4 O at 1.94–2.10 Å
Li ×2 at 0.0613 0.2512 0.1137; neighbours 4 O at 1.97–2.02 Å
Li ×2 at 0.5290 0.2349 0.0697; neighbours 4 O at 1.94–2.00 Å
Mn ×2 at 0.7473 0.3481 0.3395; neighbours 6 O at 1.92–2.29 Å
Mn ×2 at 0.7660 0.3416 0.8449; neighbours 6 O at 2.07–2.26 Å
P ×2 at 0.2553 0.4246 0.3894; neighbours 4 O at 1.52–1.55 Å
P ×2 at 0.2631 0.4112 0.8874; neighbours 4 O at 1.52–1.55 Å
C ×2 at 0.7546 0.0538 0.3800; neighbours 3 O at 1.25–1.33 Å
C ×2 at 0.7600 0.0460 0.9082; neighbours 3 O at 1.25–1.31 Å
O ×2 at 0.7316 0.0842 0.2589; neighbours 1 C at 1.27 Å, 1 Li at 1.89 Å, 1 Mn at 2.29 Å
O ×2 at 0.2505 0.0848 0.5807; neighbours 1 C at 1.25 Å, 2 Li at 1.95–1.97 Å
O ×2 at 0.7409 0.0737 0.7880; neighbours 1 C at 1.25 Å, 1 Mn at 2.26 Å
O ×2 at 0.7828 0.1830 0.4669; neighbours 1 C at 1.33 Å, 1 Mn at 1.98 Å, 2 Li at 2.07–2.10 Å
O ×2 at 0.2598 0.0972 0.0521; neighbours 1 C at 1.29 Å, 3 Li at 1.94–1.97 Å
O ×2 at 0.7976 0.1671 0.9996; neighbours 1 C at 1.31 Å, 2 Li at 1.98 Å, 1 Mn at 2.23 Å
O ×2 at 0.0521 0.3470 0.3014; neighbours 1 P at 1.55 Å, 1 Mn at 1.97 Å, 1 Li at 2.01 Å
O ×2 at 0.4421 0.3170 0.3730; neighbours 1 P at 1.55 Å, 1 Mn at 1.96 Å, 1 Li at 2.03 Å
O ×2 at 0.0807 0.3155 0.7970; neighbours 1 P at 1.53 Å, 2 Li at 1.96–2.27 Å, 1 Mn at 2.09 Å
O ×2 at 0.4486 0.3043 0.8896; neighbours 1 P at 1.53 Å, 2 Li at 2.00 Å, 1 Mn at 2.07 Å
O ×2 at 0.6826 0.4084 0.6526; neighbours 1 P at 1.52 Å, 1 Li at 1.94 Å, 1 Mn at 2.10 Å
O ×2 at 0.2060 0.4318 0.5360; neighbours 1 P at 1.54 Å, 1 Li at 2.00 Å, 1 Mn at 2.14 Å
O ×2 at 0.6735 0.4270 0.1706; neighbours 1 P at 1.55 Å, 1 Mn at 1.92 Å, 1 Li at 1.95 Å
O ×2 at 0.1996 0.4407 0.0290; neighbours 1 P at 1.52 Å, 1 Li at 2.02 Å, 1 Mn at 2.13 Å
Volume 262.2 Å³ per formula unit, formation energy −1314 kcal/mol